## Crystal structures (computed, ±0.05 eV per atom)

### CaAl4
Space group I4/mmm (No. 139), 10 atoms in the conventional cell
Cell: a = 4.328 Å, c = 11.193 Å
Ca ×2 at 0.5000 0.5000 0.5000; neighbours 16 Al at 3.31–3.54 Å, 4 Ca at 4.33 Å
Al ×4 at 0.0000 0.5000 0.2500; neighbours 4 Al at 2.65 Å, 4 Ca at 3.54 Å
Al ×4 at 0.0000 0.0000 0.3864; neighbours 5 Al at 2.54–2.65 Å, 4 Ca at 3.31 Å
Volume 104.8 Å³ per formula unit, formation energy -1.00 eV per formula unit

### CaAl2
Space group Fd-3m (No. 227), 24 atoms in the conventional cell, origin choice 2
Cell: a = 7.990 Å
Ca ×8 at 0.3750 0.3750 0.8750; neighbours 12 Al at 3.31 Å, 4 Ca at 3.46 Å
Al ×16 at 0.0000 0.5000 0.0000; neighbours 6 Al at 2.82 Å, 6 Ca at 3.31 Å
Volume 63.8 Å³ per formula unit, formation energy -0.96 eV per formula unit

### Ca13Al14
Space group C2/m (No. 12), 54 atoms in the conventional cell
Cell: a = 15.465 Å, b = 9.793 Å, c = 9.656 Å, β = 108.26 °
Ca ×8 at 0.6465 0.2971 0.8658; neighbours 8 Al at 3.19–3.56 Å, 8 Ca at 3.55–4.19 Å
Ca ×8 at 0.3615 0.7187 0.7274; neighbours 7 Al at 3.12–3.52 Å, 8 Ca at 3.55–4.28 Å
Ca ×4 at 0.1964 0.0000 0.5846; neighbours 9 Al at 3.22–3.64 Å, 6 Ca at 3.57–3.72 Å
Ca ×4 at 0.5038 0.0000 0.7013; neighbours 10 Al at 3.23–3.62 Å, 5 Ca at 3.58–3.85 Å
Ca ×2 at 0.0000 0.0000 0.0000; neighbours 4 Al at 3.31–3.47 Å, 8 Ca at 3.55 Å
Al ×8 at 0.6584 0.1351 0.5821; neighbours 3 Al at 2.65–2.79 Å, 7 Ca at 3.12–3.62 Å
Al ×4 at 0.0013 0.0000 0.6578; neighbours 2 Al at 2.68 Å, 7 Ca at 3.19–3.31 Å
Al ×4 at 0.2583 0.0000 0.1551; neighbours 3 Al at 2.79–2.81 Å, 7 Ca at 3.26–3.50 Å
Al ×4 at 0.3392 0.0000 0.9316; neighbours 3 Al at 2.76–2.81 Å, 8 Ca at 3.39–3.62 Å
Al ×4 at 0.5000 0.1453 0.0000; neighbours 3 Al at 2.76–2.85 Å, 7 Ca at 3.12–3.47 Å
Al ×4 at 0.5000 0.2740 0.5000; neighbours 4 Al at 2.68 Å, 8 Ca at 3.30–3.64 Å
Volume 694.4 Å³ per formula unit, formation energy -7.11 eV per formula unit

### Ca2CdAl
Space group Amm2 (No. 38), 8 atoms in the conventional cell
Cell: a = 4.813 Å, b = 3.877 Å, c = 11.978 Å
Ca ×2 at 0.0000 0.0000 0.4034; neighbours 4 Cd at 3.26 Å, 3 Al at 3.27–3.35 Å, 8 Ca at 3.87–4.38 Å
Ca ×2 at 0.5000 0.5000 0.5978; neighbours 3 Cd at 3.25–3.38 Å, 4 Al at 3.25 Å, 8 Ca at 3.87–4.38 Å
Al ×2 at 0.0000 0.0000 0.6830; neighbours 2 Cd at 2.88 Å, 7 Ca at 3.25–3.35 Å
Cd ×2 at 0.5000 0.5000 0.3155; neighbours 2 Al at 2.88 Å, 7 Ca at 3.25–3.38 Å
Volume 111.7 Å³ per formula unit, formation energy -0.94 eV per formula unit

### Ca3Cd17Al
Space group P1 (No. 1), 168 atoms in the conventional cell
Cell: a = 15.485 Å, b = 15.493 Å, c = 15.502 Å, α = 89.89 °, β = 89.55 °, γ = 89.97 °
Ca: neighbours 16 Cd at 3.20–3.70 Å
Al: neighbours 4 to 5 Cd at 2.73–3.28 Å, 3 Al at 2.73–2.84 Å
Cd: neighbours 6 to 11 Cd at 2.80–3.60 Å, 0 to 2 Al at 2.73–3.28 Å, 2 to 3 Ca at 3.20–3.70 Å
Volume 464.9 Å³ per formula unit, formation energy -3.89 eV per formula unit

### CaCeAlFe2Si3O13
Space group P2_1/m (No. 11), 42 atoms in the conventional cell
Cell: a = 8.891 Å, b = 5.653 Å, c = 10.368 Å, β = 114.95 °
Ca ×2 at 0.6184 0.2500 0.8514; neighbours 9 O at 2.31–3.07 Å
Ce ×2 at 0.2026 0.2500 0.5738; neighbours 10 O at 2.24–3.03 Å
Al ×2 at 0.5000 0.0000 0.5000; neighbours 6 O at 1.82–1.98 Å
Fe ×2 at 0.9257 0.2500 0.2253; neighbours 6 O at 1.90–2.27 Å
Fe ×2 at 0.0000 0.0000 0.0000; neighbours 6 O at 1.89–2.06 Å
Si ×2 at 0.3010 0.2500 0.9524; neighbours 4 O at 1.58–1.64 Å
Si ×2 at 0.8675 0.2500 0.6762; neighbours 4 O at 1.62–1.66 Å
Si ×2 at 0.5769 0.2500 0.2677; neighbours 4 O at 1.61–1.64 Å
O ×2 at 0.4774 0.2500 0.0941; neighbours 2 Si at 1.64 Å, 2 Ca at 3.07 Å
O ×4 at 0.2034 0.0057 0.9565; neighbours 1 Si at 1.64 Å, 2 Fe at 2.04–2.27 Å, 1 Ca at 2.43 Å
O ×2 at 0.6697 0.2500 0.5795; neighbours 1 Si at 1.62 Å, 2 Al at 1.98 Å, 1 Ca at 3.04 Å
O ×2 at 0.0715 0.2500 0.1342; neighbours 3 Fe at 1.89 Å
O ×2 at 0.3436 0.2500 0.8194; neighbours 1 Si at 1.58 Å, 1 Ce at 2.32 Å, 1 Ca at 2.32 Å
O ×2 at 0.7739 0.2500 0.3130; neighbours 1 Si at 1.61 Å, 1 Fe at 1.92 Å, 2 Ce at 3.03 Å
O ×4 at 0.5277 0.0136 0.3277; neighbours 1 Si at 1.61 Å, 1 Al at 1.90 Å, 1 Ca at 2.31 Å, 1 Ce at 2.64 Å
O ×2 at 0.3568 0.2500 0.4504; neighbours 2 Al at 1.82 Å, 1 Ce at 2.24 Å
O ×2 at 0.8896 0.2500 0.8431; neighbours 1 Si at 1.66 Å, 2 Fe at 2.06 Å, 1 Ca at 2.45 Å
O ×4 at 0.9601 0.0216 0.6425; neighbours 1 Si at 1.65 Å, 1 Fe at 2.02 Å, 2 Ce at 2.60–2.85 Å
Volume 236.2 Å³ per formula unit, formation energy -63.31 eV per formula unit

### CaAl2Cl8
Space group I4_1/acd (No. 142), 88 atoms in the conventional cell, origin choice 2
Cell: a = 11.291 Å, c = 19.407 Å
Ca ×8 at 0.0000 0.2500 0.3750; neighbours 8 Cl at 2.77–3.09 Å
Al ×16 at 0.2500 0.2254 0.0000; neighbours 4 Cl at 2.13–2.15 Å
Cl ×32 at 0.4143 0.0284 0.1614; neighbours 1 Al at 2.15 Å, 1 Ca at 2.77 Å
Cl ×32 at 0.5918 0.8764 0.0059; neighbours 1 Al at 2.13 Å, 1 Ca at 3.09 Å
Volume 309.3 Å³ per formula unit, formation energy -23.13 eV per formula unit

### Ca2AlH10ClO8
Space group C2/c (No. 15), 88 atoms in the conventional cell
Cell: a = 17.874 Å, b = 6.299 Å, c = 10.569 Å, β = 111.78 °
Ca ×8 at 0.2178 0.2077 0.6649; neighbours 7 O at 2.19–2.55 Å
Al ×4 at 0.2500 0.2500 0.0000; neighbours 4 O at 1.70–1.91 Å
H ×8 at 0.4196 0.3588 0.0091
H ×8 at 0.0638 0.4469 0.6357; neighbours 1 O at 0.97 Å
H ×8 at 0.3808 0.6737 0.1552; neighbours 1 O at 0.97 Å
H ×8 at 0.0545 0.3716 0.4894; neighbours 1 O at 0.97 Å
H ×8 at 0.4593 0.6190 0.5641
Cl ×4 at 0.0000 0.6456 0.7500
O ×8 at 0.2609 0.3720 0.8648; neighbours 1 Al at 1.70 Å, 2 Ca at 2.19–2.22 Å
O ×8 at 0.3253 0.6717 0.0899; neighbours 1 H at 0.97 Å, 1 O at 1.48 Å, 2 Ca at 2.46–2.52 Å
O ×8 at 0.2911 0.4784 0.1264; neighbours 1 O at 1.48 Å, 1 Al at 1.91 Å, 2 Ca at 2.49–2.55 Å
O ×8 at 0.0912 0.3769 0.5835; neighbours 2 H at 0.97 Å, 1 Ca at 2.36 Å
Volume 276.2 Å³ per formula unit, formation energy -29.70 eV per formula unit